Relaxed crystal structures (calculated, ±1.5 kcal/mol per atom)

### PrSmB12
Space group P4/mmm (No. 123), 14 atoms in the conventional cell
Cell: a = 5.824 Å, c = 4.118 Å
Pr ×1 at 0.5000 0.5000 0.0000; neighbours 24 B at 3.03 Å, 2 Pr at 4.12 Å, 4 Sm at 4.12 Å
Sm ×1 at 0.0000 0.0000 0.0000; neighbours 24 B at 3.03 Å, 2 Sm at 4.12 Å, 4 Pr at 4.12 Å
B ×4 at 0.5000 0.0000 0.1998; neighbours 5 B at 1.65–1.75 Å, 2 Pr at 3.03 Å, 2 Sm at 3.03 Å
B ×8 at 0.6502 0.1499 0.5000; neighbours 5 B at 1.65–1.75 Å, 2 Sm at 3.03 Å, 2 Pr at 3.03 Å
Volume 139.7 Å³ per formula unit, formation energy -173 kcal/mol
Same arrangement of atoms: EuTmB12, CeEuB12, SmGdB12

### PtB
Space group P6_3mc (No. 186), 4 atoms in the conventional cell
Cell: a = 3.212 Å, c = 5.253 Å
B ×2 at 0.6667 0.3333 0.7234; neighbours 6 Pt at 2.12–2.44 Å
Pt ×2 at 0.0000 0.0000 0.0266; neighbours 6 B at 2.12–2.44 Å, 8 Pt at 2.63–3.21 Å
Volume 23.5 Å³ per formula unit, formation energy 5 kcal/mol

### SrPt6B4
Space group P-3m1 (No. 164), 11 atoms in the conventional cell
Cell: a = 6.117 Å, c = 5.252 Å
Sr ×1 at 0.0000 0.0000 0.5000; neighbours 12 Pt at 3.34 Å
B ×2 at 0.3333 0.6667 0.4269; neighbours 1 B at 1.87 Å, 6 Pt at 2.17–2.32 Å
B ×2 at 0.6667 0.3333 0.9282; neighbours 1 B at 1.87 Å, 6 Pt at 2.16–2.31 Å
Pt ×6 at 0.5178 0.4822 0.2491; neighbours 4 B at 2.16–2.32 Å, 6 Pt at 2.64–3.38 Å, 2 Sr at 3.34 Å
Volume 170.2 Å³ per formula unit, formation energy -80 kcal/mol

### TmPt2B
Space group P6_222 (No. 180), 12 atoms in the conventional cell
Cell: a = 5.255 Å, c = 7.845 Å
Tm ×3 at 0.5000 0.5000 0.8333; neighbours 4 B at 2.93 Å, 10 Pt at 2.96–3.18 Å, 4 Tm at 3.71 Å
B ×3 at 0.5000 0.5000 0.3333; neighbours 4 Pt at 2.06 Å, 4 Tm at 2.93 Å
Pt ×6 at 0.1507 0.8493 0.8333; neighbours 2 B at 2.06 Å, 5 Pt at 2.74–3.19 Å, 5 Tm at 2.96–3.18 Å
Volume 62.5 Å³ per formula unit, formation energy -89 kcal/mol
Same arrangement of atoms: PrPt2B, LuPt2B

### PuB6
Space group Pm-3m (No. 221), 7 atoms in the conventional cell
Cell: a = 4.095 Å
Pu ×1 at 0.5000 0.5000 0.5000; neighbours 24 B at 3.01 Å, 6 Pu at 4.10 Å
B ×6 at 0.6989 0.0000 0.0000; neighbours 5 B at 1.63–1.74 Å, 4 Pu at 3.01 Å
Volume 68.7 Å³ per formula unit, formation energy -71 kcal/mol
Same arrangement of atoms: SrB6, DyB6, TmB6, HoB6

### PuB12
Space group Fm-3m (No. 225), 52 atoms in the conventional cell
Cell: a = 7.449 Å
Pu ×4 at 0.0000 0.0000 0.0000; neighbours 24 B at 2.77 Å
B ×48 at 0.1694 0.1694 0.5000; neighbours 5 B at 1.70–1.78 Å, 2 Pu at 2.77 Å
Volume 103.3 Å³ per formula unit, formation energy -81 kcal/mol
Same arrangement of atoms: HoB12, HfB12, ThB12, ErB12

### PuB2
Space group P6/mmm (No. 191), 3 atoms in the conventional cell
Cell: a = 3.187 Å, c = 3.949 Å
Pu ×1 at 0.0000 0.0000 0.0000; neighbours 12 B at 2.70 Å, 8 Pu at 3.19–3.95 Å
B ×2 at 0.6667 0.3333 0.5000; neighbours 3 B at 1.84 Å, 6 Pu at 2.70 Å
Volume 34.7 Å³ per formula unit, formation energy -39 kcal/mol
Same arrangement of atoms: DyB2

### PuB
Space group Fm-3m (No. 225), 8 atoms in the conventional cell
Cell: a = 5.157 Å
Pu ×4 at 0.0000 0.0000 0.0000; neighbours 6 B at 2.58 Å, 12 Pu at 3.65 Å
B ×4 at 0.0000 0.5000 0.0000; neighbours 6 Pu at 2.58 Å
Volume 34.3 Å³ per formula unit, formation energy 12 kcal/mol
Same arrangement of atoms: TaC, ErAs, LuAs, RbSb